LiMn2F7 polymorphs (calculated, ±6 kJ/mol)

1) P2_1/c, 128.9 Å³ per formula unit, relative energy 70.0 kJ/mol; a = 7.981 Å, b = 7.820 Å, c = 10.713 Å, β = 129.6 °
   Li: 4 F at 1.81–1.89 Å
   Mn: 6 F at 1.79–2.31 Å
   F: 1 to 2 Mn at 1.79–2.31 Å, 0 to 1 Li at 1.81–1.89 Å

2) Cc, 124.0 Å³ per formula unit, relative energy 55.2 kJ/mol; a = 5.325 Å, b = 10.123 Å, c = 9.496 Å, β = 104.2 °
   Li: 4 F at 1.86–2.02 Å
   Mn: 6 F at 1.78–2.15 Å
   F: 1 to 2 Mn at 1.78–2.15 Å, 0 to 1 Li at 1.86–2.02 Å

3) P-1, 135.0 Å³ per formula unit, relative energy 89.7 kJ/mol; a = 5.509 Å, b = 6.930 Å, c = 8.220 Å, α = 107.3 °, β = 100.2 °, γ = 109.0 °
   Li: 4 F at 1.81–2.01 Å
   Mn: 6 F at 1.78–2.32 Å
   F: 1 to 3 Mn at 1.78–2.32 Å, 0 to 1 Li at 1.81–2.01 Å

4) P2_1/c, 131.3 Å³ per formula unit, relative energy 64.1 kJ/mol; a = 7.518 Å, b = 7.190 Å, c = 9.719 Å, β = 91.7 °
   Li: 4 F at 1.84–1.97 Å
   Mn: 6 F at 1.78–2.20 Å
   F: 1 to 2 Mn at 1.78–2.20 Å, 0 to 1 Li at 1.84–1.97 Å

5) P-1, 136.8 Å³ per formula unit, relative energy 71.0 kJ/mol; a = 5.536 Å, b = 6.403 Å, c = 8.392 Å, α = 71.6 °, β = 76.0 °, γ = 83.7 °
   Li: 4 F at 1.83–1.94 Å
   Mn: 6 F at 1.77–2.39 Å
   F: 1 to 3 Mn at 1.77–2.39 Å, 0 to 1 Li at 1.83–1.94 Å

6) C2/c, 111.6 Å³ per formula unit, relative energy 0.0 kJ/mol; a = 16.641 Å, b = 4.935 Å, c = 5.439 Å, β = 90.6 °
   Li: 6 F at 2.00–2.14 Å
   Mn: 6 F at 1.82–2.14 Å
   F: 1 to 2 Mn at 1.82–2.14 Å, 0 to 2 Li at 2.00–2.14 Å

7) P-1, 112.4 Å³ per formula unit, relative energy 4.4 kJ/mol; a = 4.874 Å, b = 7.294 Å, c = 12.720 Å, α = 84.4 °, β = 88.2 °, γ = 87.9 °
   Li: 5 F at 1.83–2.28 Å
   Mn: 6 F at 1.80–2.13 Å
   F: 1 to 2 Mn at 1.80–2.13 Å, 0 to 2 Li at 1.83–2.28 Å

8) P1, 119.3 Å³ per formula unit, relative energy 67.8 kJ/mol; a = 8.303 Å, b = 9.325 Å, c = 12.698 Å, α = 89.2 °, β = 76.2 °, γ = 89.1 °
   Li: 4 to 5 F at 1.83–2.37 Å
   Mn: 6 to 7 F at 1.73–2.59 Å
   F: 0 to 2 Li at 1.83–2.37 Å, 1 to 3 Mn at 1.73–2.59 Å

Mn2F5 polymorphs (±7 meV/atom)

a) P-1, 80.7 Å³ per formula unit, energy above the lowest 0 meV/atom; a = 4.791 Å, b = 5.382 Å, c = 6.577 Å, α = 85.5 °, β = 72.9 °, γ = 87.0 °
   Mn (0.097, 0.395, 0.227): 7 F at 2.08–2.35 Å
   Mn (0.378, 0.137, 0.719): 6 F at 1.82–2.33 Å
   F (0.372, 0.078, 0.190): 2 Mn at 1.82–2.09 Å
   F (0.179, 0.349, 0.562): 3 Mn at 1.88–2.35 Å
   F (0.987, 0.737, 0.040): 3 Mn at 2.09–2.25 Å
   F (0.257, 0.868, 0.605): 3 Mn at 1.87–2.33 Å
   F (0.465, 0.597, 0.203): 2 Mn at 1.83–2.08 Å
b) P-1, 100.2 Å³ per formula unit, energy above the lowest 44 meV/atom; a = 5.122 Å, b = 5.908 Å, c = 7.845 Å, α = 70.7 °, β = 89.6 °, γ = 64.9 °
   Mn (0.408, 0.252, 0.300): 6 F at 2.04–2.23 Å
   Mn (0.362, 0.223, 0.799): 6 F at 1.82–2.15 Å
   F (0.546, 0.164, 0.568): 3 Mn at 2.05–2.23 Å
   F (0.443, 0.595, 0.165): 2 Mn at 1.83–2.04 Å
   F (0.028, 0.541, 0.698): 2 Mn at 1.84–2.05 Å
   F (0.307, 0.126, 0.082): 3 Mn at 1.94–2.22 Å
   F (0.805, 0.976, 0.241): 2 Mn at 1.82–2.16 Å

Relaxed crystal structures (±5 kJ/mol per atom)

LiMnF3
Space group P6_3cm (No. 185), 30 atoms in the conventional cell
Cell: a = 5.790 Å, c = 11.405 Å
Li ×6 at 0.6636 0.6636 0.7466; neighbours 5 F at 1.95–1.99 Å
Mn ×4 at 0.6667 0.3333 0.0242; neighbours 7 F at 2.14–2.19 Å
Mn ×2 at 0.0000 0.0000 0.9594; neighbours 7 F at 2.07–2.22 Å
F ×6 at 0.3755 0.3755 0.4183; neighbours 1 Li at 1.97 Å, 3 Mn at 2.18–2.22 Å
F ×6 at 0.2906 0.2906 0.0736; neighbours 1 Li at 1.99 Å, 3 Mn at 2.13 Å
F ×4 at 0.6667 0.3333 0.7159; neighbours 3 Li at 1.95 Å, 1 Mn at 2.19 Å
F ×2 at 0.0000 0.0000 0.7783; neighbours 3 Li at 1.98 Å, 1 Mn at 2.07 Å
Volume 55.2 Å³ per formula unit, formation energy -1470 kJ/mol

Mo2C
Space group Fmm2 (No. 42), 12 atoms in the conventional cell
Cell: a = 2.994 Å, b = 10.142 Å, c = 4.827 Å
Mo ×8 at 0.5000 0.6379 0.6652; neighbours 3 C at 2.15–2.19 Å, 11 Mo at 2.72–3.32 Å
C ×4 at 0.5000 0.5000 0.0029; neighbours 6 Mo at 2.15–2.19 Å
Volume 36.6 Å³ per formula unit, formation energy 16 kJ/mol

MgH24P4N8O8
Space group P1 (No. 1), 45 atoms in the conventional cell
Cell: a = 7.295 Å, b = 7.785 Å, c = 8.400 Å, α = 89.44 °, β = 86.65 °, γ = 64.17 °
Mg ×1 at 0.0796 0.3876 0.7865; neighbours 1 N at 2.29 Å
P ×1 at 0.8308 0.1296 0.5133; neighbours 2 O at 1.51 Å, 1 N at 1.67 Å, 1 P at 2.20 Å
P ×1 at 0.6605 0.8549 0.0437; neighbours 2 O at 1.50 Å, 1 N at 1.66 Å, 1 P at 2.18 Å
P ×1 at 0.1250 0.8792 0.4686; neighbours 2 O at 1.51 Å, 1 N at 1.67 Å, 1 P at 2.20 Å
P ×1 at 0.3980 0.1206 0.9952; neighbours 2 O at 1.51 Å, 1 N at 1.69 Å, 1 P at 2.18 Å
H ×1 at 0.8306 0.0375 0.7781; neighbours 1 N at 1.02 Å
H ×1 at 0.6670 0.9047 0.3099; neighbours 1 N at 1.02 Å
H ×1 at 0.1806 0.9377 0.2053; neighbours 1 N at 1.02 Å
H ×1 at 0.3733 0.0378 0.7327; neighbours 1 N at 1.02 Å
H ×1 at 0.8444 0.2455 0.7571; neighbours 1 N at 1.02 Å
H ×1 at 0.5235 0.7928 0.2724; neighbours 1 N at 1.02 Å
H ×1 at 0.0477 0.8113 0.2256; neighbours 1 N at 1.02 Å
H ×1 at 0.5151 0.1599 0.7436; neighbours 1 N at 1.02 Å
H ×1 at 0.8012 0.7314 0.5607; neighbours 1 N at 1.03 Å
H ×1 at 0.6675 0.2899 0.0949; neighbours 1 N at 1.03 Å
H ×1 at 0.1502 0.2980 0.4067; neighbours 1 N at 1.03 Å
H ×1 at 0.3618 0.7343 0.9260; neighbours 1 N at 1.03 Å
H ×1 at 0.5492 0.7809 0.5532; neighbours 1 N at 1.04 Å
H ×1 at 0.9186 0.2437 0.0772; neighbours 1 N at 1.03 Å
H ×1 at 0.3978 0.2477 0.4264; neighbours 1 N at 1.04 Å
H ×1 at 0.1113 0.7648 0.9493; neighbours 1 N at 1.04 Å
H ×1 at 0.7368 0.5523 0.5442; neighbours 1 N at 1.03 Å
H ×1 at 0.7356 0.4673 0.0689; neighbours 1 N at 1.03 Å
H ×1 at 0.2130 0.4772 0.4376; neighbours 1 N at 1.04 Å
H ×1 at 0.3095 0.5475 0.9442; neighbours 1 N at 1.03 Å
H ×1 at 0.6835 0.6790 0.7147; neighbours 1 N at 1.03 Å
H ×1 at 0.7805 0.3455 0.2436; neighbours 1 N at 1.04 Å
H ×1 at 0.2871 0.3509 0.2622; neighbours 1 N at 1.03 Å
H ×1 at 0.2445 0.6790 0.7789; neighbours 1 N at 1.03 Å
N ×1 at 0.7885 0.1574 0.7114; neighbours 2 H at 1.02 Å, 1 P at 1.67 Å
N ×1 at 0.6501 0.8092 0.2362; neighbours 2 H at 1.02 Å, 1 P at 1.66 Å
N ×1 at 0.1591 0.8369 0.2724; neighbours 2 H at 1.02 Å, 1 P at 1.67 Å
N ×1 at 0.3968 0.1374 0.7949; neighbours 2 H at 1.02 Å, 1 P at 1.69 Å, 1 Mg at 2.29 Å
N ×1 at 0.6903 0.6877 0.5922; neighbours 4 H at 1.03 Å
N ×1 at 0.7748 0.3367 0.1211; neighbours 4 H at 1.03 Å
N ×1 at 0.2607 0.3443 0.3836; neighbours 4 H at 1.03 Å
N ×1 at 0.2576 0.6832 0.8996; neighbours 4 H at 1.03 Å
O ×1 at 0.6676 0.0831 0.4510; neighbours 1 P at 1.51 Å
O ×1 at 0.8494 0.8816 0.0024; neighbours 1 P at 1.50 Å
O ×1 at 0.2911 0.9275 0.5215; neighbours 1 P at 1.51 Å
O ×1 at 0.2070 0.1026 0.0497; neighbours 1 P at 1.51 Å
O ×1 at 0.8442 0.3067 0.4489; neighbours 1 P at 1.52 Å
O ×1 at 0.6179 0.7096 0.9542; neighbours 1 P at 1.51 Å
O ×1 at 0.1025 0.7126 0.5462; neighbours 1 P at 1.51 Å
O ×1 at 0.4183 0.2950 0.0534; neighbours 1 P at 1.52 Å
Volume 428.6 Å³ per formula unit, formation energy -3496 kJ/mol

Relaxed crystal structures (±3 kJ/mol per atom)

### LiMnF5
Space group P4_1 (No. 76), 28 atoms in the conventional cell
Cell: a = 5.702 Å, c = 10.453 Å
Li ×4 at 0.6258 0.7559 0.8259; neighbours 4 F at 1.88–2.03 Å
Mn ×4 at 0.7084 0.9187 0.1204; neighbours 6 F at 1.75–1.96 Å
F ×4 at 0.5444 0.1627 0.1789; neighbours 1 Mn at 1.78 Å, 1 Li at 1.88 Å
F ×4 at 0.4564 0.3196 0.6770; neighbours 1 Mn at 1.76 Å, 1 Li at 2.03 Å
F ×4 at 0.5185 0.8969 0.9856; neighbours 1 Mn at 1.78 Å, 1 Li at 1.95 Å
F ×4 at 0.8558 0.9110 0.2825; neighbours 2 Mn at 1.89–1.96 Å
F ×4 at 0.7341 0.0762 0.8055; neighbours 1 Mn at 1.75 Å, 1 Li at 1.94 Å
Volume 85.0 Å³ per formula unit, formation energy -1713 kJ/mol

---

### CsNb4Cl11
Space group Pmma (No. 51), 32 atoms in the conventional cell
Cell: a = 16.131 Å, b = 6.911 Å, c = 6.606 Å
Cs ×2 at 0.2500 0.0000 0.9883; neighbours 12 Cl at 3.49–3.93 Å
Nb ×4 at 0.8584 0.5000 0.6253; neighbours 6 Cl at 2.41–2.60 Å, 2 Nb at 2.85 Å
Nb ×4 at 0.5000 0.7146 0.5000; neighbours 6 Cl at 2.48–2.56 Å, 2 Nb at 2.85 Å
Cl ×4 at 0.5840 0.0000 0.3607; neighbours 2 Nb at 2.56 Å, 1 Cs at 3.53 Å
Cl ×8 at 0.5777 0.2465 0.8217; neighbours 2 Nb at 2.41–2.48 Å, 1 Cs at 3.49 Å
Cl ×4 at 0.7500 0.7341 0.4855; neighbours 2 Nb at 2.56 Å, 2 Cs at 3.63–3.93 Å
Cl ×4 at 0.4144 0.5000 0.7162; neighbours 3 Nb at 2.43–2.48 Å
Cl ×2 at 0.7500 0.5000 0.9162; neighbours 2 Nb at 2.60 Å, 2 Cs at 3.51 Å
Volume 368.3 Å³ per formula unit, formation energy -2527 kJ/mol

Li8MnO4F2 polymorphs (±7 meV/atom)

A) P-1, 134.1 Å³ per formula unit, relative energy 0 meV/atom; a = 5.404 Å, b = 5.465 Å, c = 10.810 Å, α = 89.1 °, β = 75.6 °, γ = 61.0 °
   Li: 0 to 2 F at 1.83–2.00 Å, 2 to 4 O at 1.85–2.31 Å
   Mn: 4 O at 2.08–2.20 Å, 2 F at 2.29–2.42 Å
   O: 5 to 6 Li at 1.85–2.31 Å, 1 Mn at 2.08–2.20 Å
   F: 4 Li at 1.83–2.00 Å, 1 Mn at 2.29–2.42 Å

B) P-1, 132.9 Å³ per formula unit, relative energy 3 meV/atom; a = 5.360 Å, b = 5.449 Å, c = 6.052 Å, α = 90.8 °, β = 116.3 °, γ = 118.8 °
   Li: 2 to 4 O at 1.86–2.29 Å, 0 to 2 F at 1.86–1.96 Å
   Mn: 4 O at 2.16 Å, 2 F at 2.29 Å
   O: 6 Li at 1.86–2.29 Å, 1 Mn at 2.16 Å
   F: 4 Li at 1.86–1.96 Å, 1 Mn at 2.29 Å

C) Cmc2_1, 143.7 Å³ per formula unit, relative energy 27 meV/atom; a = 9.543 Å, b = 5.650 Å, c = 10.657 Å
   Li: 2 to 4 O at 1.84–2.06 Å, 0 to 2 F at 1.91–2.07 Å
   Mn: 2 O at 1.90–1.99 Å, 2 F at 2.09 Å
   O: 4 to 7 Li at 1.84–2.06 Å, 0 to 1 Mn at 1.90–1.99 Å
   F: 4 Li at 1.91–2.07 Å, 1 Mn at 2.09 Å

Li2Mn3OF6 polymorphs (±1.9 kcal/mol)

A) P-1, 139.5 Å³ per formula unit, energy above the lowest 4.8 kcal/mol; a = 5.913 Å, b = 6.566 Å, c = 8.091 Å, α = 68.6 °, β = 72.6 °, γ = 84.3 °
   Li: 3 to 4 F at 1.88–2.15 Å, 0 to 2 O at 1.98–2.08 Å
   Mn: 1 O at 2.02–2.06 Å, 5 F at 2.08–2.31 Å
   O: 2 Li at 1.98–2.08 Å, 3 Mn at 2.02–2.06 Å
   F: 1 to 2 Li at 1.88–2.15 Å, 2 to 3 Mn at 2.08–2.31 Å
B) P1, 138.7 Å³ per formula unit, energy above the lowest 0.0 kcal/mol; a = 5.045 Å, b = 10.627 Å, c = 11.813 Å, α = 116.2 °, β = 101.2 °, γ = 90.1 °
   Li: 3 to 4 F at 1.77–1.97 Å, 0 to 1 O at 1.81–1.89 Å
   Mn: 3 to 7 F at 2.06–2.56 Å, 0 to 2 O at 2.00–2.07 Å
   O: 1 Li at 1.81–1.89 Å, 3 Mn at 2.00–2.07 Å
   F: 1 to 2 Li at 1.77–1.97 Å, 2 to 3 Mn at 2.06–2.56 Å

MgMn4O7F polymorphs (±8 kJ/mol)

a) P1, 139.0 Å³ per formula unit, energy above the lowest 28.9 kJ/mol
   Mg: 1 F at 1.91 Å, 5 O at 1.98–2.14 Å
   Mn: 4 to 6 O at 1.80–2.66 Å, 0 to 1 F at 1.91–2.27 Å, 0 to 1 Mn at 2.81 Å
   O: 2 to 3 Mn at 1.80–2.66 Å, 0 to 1 Mg at 1.98–2.14 Å
   F: 2 Mn at 1.91–2.27 Å, 1 Mg at 1.91 Å
b) Cm, 138.8 Å³ per formula unit, energy above the lowest 9.9 kJ/mol
   Mg: 5 O at 1.97–2.11 Å, 1 F at 2.00 Å
   Mn: 4 to 6 O at 1.84–2.14 Å, 0 to 1 F at 2.17 Å
   O: 2 to 4 Mn at 1.84–2.14 Å, 0 to 1 Mg at 1.97–2.11 Å
   F: 1 Mg at 2.00 Å, 2 Mn at 2.17 Å
c) P1, 144.1 Å³ per formula unit, energy above the lowest 0.0 kJ/mol
   Mg: 5 O at 1.98–2.15 Å, 1 F at 2.00 Å
   Mn: 3 to 6 O at 1.79–2.30 Å, 0 to 1 F at 2.02–2.04 Å
   O: 2 to 4 Mn at 1.79–2.30 Å, 0 to 1 Mg at 1.98–2.15 Å
   F: 1 Mg at 2.00 Å, 2 Mn at 2.02–2.04 Å

Li3MnOF4 polymorphs (±1.4 kcal/mol)

a) Cm, 88.0 Å³ per formula unit, energy above the lowest 1.5 kcal/mol
   Li: 4 to 5 F at 1.85–2.16 Å, 0 to 1 O at 2.00–2.06 Å
   Mn: 2 O at 1.86 Å, 4 F at 1.90–2.20 Å
   O: 2 Mn at 1.86 Å, 2 Li at 2.00–2.06 Å
   F: 2 to 4 Li at 1.85–2.16 Å, 1 Mn at 1.90–2.20 Å
b) Cm, 88.2 Å³ per formula unit, energy above the lowest 0.0 kcal/mol
   Li: 4 to 5 F at 1.90–2.02 Å, 0 to 1 O at 1.97–2.16 Å
   Mn: 2 O at 1.84 Å, 4 F at 1.94–2.31 Å
   O: 2 Mn at 1.84 Å, 2 Li at 1.97–2.16 Å
   F: 3 to 4 Li at 1.90–2.02 Å, 1 Mn at 1.94–2.31 Å